## Crystal structures (calculated, from a machine-learned potential, ±5 kJ/mol per atom)

### AgAuZn2
Space group Fm-3m (No. 225), 16 atoms in the conventional cell
Cell: a = 6.254 Å
Zn ×8 at 0.2500 0.2500 0.7500; neighbours 4 Ag at 2.71 Å, 4 Au at 2.71 Å
Ag ×4 at 0.5000 0.0000 0.5000; neighbours 8 Zn at 2.71 Å, 6 Au at 3.13 Å
Au ×4 at 0.0000 0.5000 0.0000; neighbours 8 Zn at 2.71 Å, 6 Ag at 3.13 Å
Volume 61.1 Å³ per formula unit, formation energy -78 kJ/mol

### AgAu2Zn
Space group I-4m2 (No. 119), 8 atoms in the conventional cell
Cell: a = 3.974 Å, c = 8.142 Å
Zn ×2 at 0.5000 0.0000 0.2500; neighbours 8 Au at 2.81–2.84 Å, 4 Ag at 2.84 Å
Ag ×2 at 0.0000 0.0000 0.0000; neighbours 8 Au at 2.81–2.84 Å, 4 Zn at 2.84 Å
Au ×2 at 0.5000 0.5000 0.0000; neighbours 4 Ag at 2.81 Å, 4 Zn at 2.84 Å, 4 Au at 2.84 Å
Au ×2 at 0.0000 0.5000 0.2500; neighbours 4 Zn at 2.81 Å, 4 Au at 2.84 Å, 4 Ag at 2.84 Å
Volume 64.3 Å³ per formula unit, formation energy -57 kJ/mol

### ZrAgAu2
Space group Pmm2 (No. 25), 4 atoms in the conventional cell
Cell: a = 2.928 Å, b = 4.825 Å, c = 5.047 Å
Zr ×1 at 0.0000 0.5000 0.0488; neighbours 8 Au at 2.91–2.93 Å, 2 Zr at 2.93 Å, 2 Ag at 2.99 Å
Ag ×1 at 0.0000 0.0000 0.6989; neighbours 8 Au at 2.89–2.94 Å, 2 Ag at 2.93 Å, 2 Zr at 2.99 Å
Au ×1 at 0.5000 0.0000 0.2049; neighbours 4 Ag at 2.89–2.94 Å, 4 Au at 2.93–2.97 Å, 4 Zr at 2.93 Å
Au ×1 at 0.5000 0.5000 0.5474; neighbours 4 Zr at 2.91 Å, 4 Ag at 2.92 Å, 4 Au at 2.93–2.97 Å
Volume 71.3 Å³ per formula unit, formation energy -96 kJ/mol

### AgB2
Space group P6/mmm (No. 191), 3 atoms in the conventional cell
Cell: a = 3.009 Å, c = 4.007 Å
Ag ×1 at 0.0000 0.0000 0.0000; neighbours 12 B at 2.65 Å, 6 Ag at 3.01 Å
B ×2 at 0.3333 0.6667 0.5000; neighbours 3 B at 1.74 Å, 6 Ag at 2.65 Å
Volume 31.4 Å³ per formula unit, formation energy 157 kJ/mol

### AgBCTe4O5F20
Space group P2_1/c (No. 14), 128 atoms in the conventional cell
Cell: a = 9.970 Å, b = 15.956 Å, c = 14.191 Å, β = 123.14 °
Ag ×4 at 0.2074 0.6745 0.5513; neighbours 1 C at 2.09 Å, 2 O at 2.30–2.46 Å
B ×4 at 0.0818 0.2606 0.4459; neighbours 4 O at 1.44–1.51 Å
Te ×4 at 0.9832 0.6354 0.7489; neighbours 5 F at 1.82–1.84 Å, 1 O at 1.84 Å
Te ×4 at 0.3726 0.3537 0.0392; neighbours 5 F at 1.82 Å, 1 O at 1.84 Å
Te ×4 at 0.7710 0.6048 0.3696; neighbours 5 F at 1.82–1.84 Å, 1 O at 1.85 Å
Te ×4 at 0.1887 0.8681 0.6789; neighbours 5 F at 1.82 Å, 1 O at 1.86 Å
C ×4 at 0.3986 0.6213 0.5509; neighbours 1 O at 1.12 Å, 1 Ag at 2.09 Å
O ×4 at 0.1104 0.2821 0.3591; neighbours 1 B at 1.45 Å, 1 Te at 1.84 Å
O ×4 at 0.4992 0.5882 0.5528; neighbours 1 C at 1.12 Å
O ×4 at 0.9140 0.2295 0.3981; neighbours 1 B at 1.51 Å, 1 Te at 1.86 Å, 1 Ag at 2.30 Å
O ×4 at 0.8028 0.7997 0.4777; neighbours 1 B at 1.44 Å, 1 Te at 1.84 Å
O ×4 at 0.9263 0.6642 0.4940; neighbours 1 B at 1.50 Å, 1 Te at 1.85 Å, 1 Ag at 2.46 Å
F ×4 at 0.0759 0.5555 0.8582; neighbours 1 Te at 1.82 Å
F ×4 at 0.9260 0.0681 0.4471; neighbours 1 Te at 1.82 Å
F ×4 at 0.8940 0.2130 0.6402; neighbours 1 Te at 1.84 Å
F ×4 at 0.7314 0.6095 0.1060; neighbours 1 Te at 1.82 Å
F ×4 at 0.8656 0.5521 0.6480; neighbours 1 Te at 1.83 Å
F ×4 at 0.3804 0.1233 0.0975; neighbours 1 Te at 1.83 Å
F ×4 at 0.1727 0.1476 0.7220; neighbours 1 Te at 1.82 Å
F ×4 at 0.3748 0.4588 0.7501; neighbours 1 Te at 1.82 Å
F ×4 at 0.0793 0.0815 0.1630; neighbours 1 Te at 1.83 Å
F ×4 at 0.2998 0.5381 0.2558; neighbours 1 Te at 1.83 Å
F ×4 at 0.8286 0.9931 0.9515; neighbours 1 Te at 1.84 Å
F ×4 at 0.6595 0.3472 0.8531; neighbours 1 Te at 1.83 Å
F ×4 at 0.5507 0.0915 0.5648; neighbours 1 Te at 1.83 Å
F ×4 at 0.5568 0.7381 0.9994; neighbours 1 Te at 1.83 Å
F ×4 at 0.6835 0.9492 0.4199; neighbours 1 Te at 1.82 Å
F ×4 at 0.9547 0.3896 0.7824; neighbours 1 Te at 1.82 Å
F ×4 at 0.6906 0.1900 0.1891; neighbours 1 Te at 1.83 Å
F ×4 at 0.2991 0.3045 0.7237; neighbours 1 Te at 1.82 Å
F ×4 at 0.8529 0.3821 0.2728; neighbours 1 Te at 1.84 Å
F ×4 at 0.4928 0.1780 0.6879; neighbours 1 Te at 1.84 Å
Volume 472.5 Å³ per formula unit, formation energy -5864 kJ/mol

### AgBC2Te4O6F20
Space group P-1 (No. 2), 136 atoms in the conventional cell
Cell: a = 10.235 Å, b = 12.962 Å, c = 16.293 Å, α = 87.58 °, β = 76.71 °, γ = 88.87 °
Ag: neighbours 2 C at 2.12–2.16 Å
B: neighbours 4 O at 1.46–1.48 Å
Te: neighbours 5 F at 1.82–1.85 Å, 1 O at 1.83 Å
C: neighbours 1 O at 1.12 Å, 1 Ag at 2.12–2.16 Å
O: neighbours 0 to 1 C at 1.12 Å, 0 to 1 B at 1.46–1.48 Å, 0 to 1 Te at 1.83 Å
F: neighbours 1 Te at 1.82–1.85 Å
Volume 525.4 Å³ per formula unit, formation energy -6015 kJ/mol

### AgH26B10C6N
Space group P2_1/c (No. 14), 176 atoms in the conventional cell
Cell: a = 9.186 Å, b = 7.228 Å, c = 22.075 Å, β = 98.94 °
Ag ×4 at 0.9066 0.4618 0.7027; neighbours 3 H at 2.05–2.16 Å, 6 B at 2.54–2.79 Å
B ×4 at 0.7282 0.7435 0.6765; neighbours 1 H at 1.19 Å, 4 B at 1.70 Å, 1 Ag at 2.62 Å
B ×4 at 0.8924 0.7784 0.6521; neighbours 1 H at 1.22 Å, 5 B at 1.70–1.83 Å, 1 Ag at 2.54 Å
B ×4 at 0.8384 0.9037 0.7174; neighbours 1 H at 1.20 Å, 5 B at 1.70–1.83 Å, 1 Ag at 2.74 Å
B ×4 at 0.6625 0.9637 0.6705; neighbours 1 H at 1.19 Å, 5 B at 1.70–1.83 Å
B ×4 at 0.7172 0.8388 0.6054; neighbours 1 H at 1.20 Å, 5 B at 1.70–1.83 Å
B ×4 at 0.9694 0.0036 0.6746; neighbours 1 H at 1.20 Å, 5 B at 1.70–1.84 Å, 1 Ag at 2.79 Å
B ×4 at 0.8061 0.1347 0.6868; neighbours 1 H at 1.22 Å, 5 B at 1.70–1.83 Å, 1 Ag at 2.54 Å
B ×4 at 0.7207 0.0892 0.6080; neighbours 1 H at 1.19 Å, 5 B at 1.70–1.83 Å
B ×4 at 0.8840 0.9584 0.5950; neighbours 1 H at 1.19 Å, 5 B at 1.70–1.84 Å
B ×4 at 0.8949 0.1738 0.6261; neighbours 1 H at 1.19 Å, 4 B at 1.70 Å, 1 Ag at 2.67 Å
H ×4 at 0.5190 0.2122 0.8834; neighbours 1 N at 1.03 Å
H ×4 at 0.5834 0.5201 0.9393; neighbours 1 C at 1.09 Å
H ×4 at 0.4673 0.8741 0.8373; neighbours 1 C at 1.09 Å
H ×4 at 0.8541 0.9294 0.9346; neighbours 1 C at 1.09 Å
H ×4 at 0.6684 0.6124 0.6946; neighbours 1 B at 1.19 Å
H ×4 at 0.9836 0.6600 0.6470; neighbours 1 B at 1.22 Å, 1 Ag at 2.08 Å
H ×4 at 0.8671 0.8762 0.7717; neighbours 1 B at 1.20 Å, 1 Ag at 2.16 Å
H ×4 at 0.5451 0.9957 0.6849; neighbours 1 B at 1.19 Å
H ×4 at 0.6463 0.7662 0.5616; neighbours 1 B at 1.20 Å
H ×4 at 0.0971 0.0179 0.6968; neighbours 1 B at 1.20 Å
H ×4 at 0.7813 0.2461 0.7253; neighbours 1 B at 1.22 Å, 1 Ag at 2.05 Å
H ×4 at 0.6304 0.1739 0.5743; neighbours 1 B at 1.19 Å
H ×4 at 0.9386 0.9297 0.5504; neighbours 1 B at 1.19 Å
H ×4 at 0.9509 0.3064 0.6072; neighbours 1 B at 1.19 Å
H ×4 at 0.8335 0.3012 0.8951; neighbours 1 C at 1.09 Å
H ×4 at 0.6878 0.4094 0.8468; neighbours 1 C at 1.09 Å
H ×4 at 0.7334 0.4160 0.9877; neighbours 1 C at 1.09 Å
H ×4 at 0.7670 0.5969 0.9394; neighbours 1 C at 1.09 Å
H ×4 at 0.7709 0.0524 0.8365; neighbours 1 C at 1.09 Å
H ×4 at 0.6068 0.1431 0.7958; neighbours 1 C at 1.09 Å
H ×4 at 0.5925 0.8114 0.7877; neighbours 1 C at 1.09 Å
H ×4 at 0.6404 0.7774 0.8672; neighbours 1 C at 1.09 Å
H ×4 at 0.6150 0.1576 0.9837; neighbours 1 C at 1.09 Å
H ×4 at 0.5797 0.9484 0.9432; neighbours 1 C at 1.09 Å
H ×4 at 0.8829 0.1307 0.9808; neighbours 1 C at 1.09 Å
H ×4 at 0.8172 0.9264 0.0106; neighbours 1 C at 1.09 Å
C ×4 at 0.7194 0.3453 0.8915; neighbours 2 H at 1.09 Å, 1 N at 1.50 Å, 1 C at 1.51 Å
C ×4 at 0.6978 0.4759 0.9427; neighbours 3 H at 1.09 Å, 1 C at 1.51 Å
C ×4 at 0.6523 0.0603 0.8355; neighbours 2 H at 1.09 Å, 1 N at 1.50 Å, 1 C at 1.51 Å
C ×4 at 0.5834 0.8700 0.8325; neighbours 3 H at 1.09 Å, 1 C at 1.51 Å
C ×4 at 0.6526 0.0679 0.9497; neighbours 2 H at 1.09 Å, 1 N at 1.50 Å, 1 C at 1.51 Å
C ×4 at 0.8115 0.0112 0.9694; neighbours 3 H at 1.09 Å, 1 C at 1.51 Å
N ×4 at 0.6280 0.1727 0.8903; neighbours 1 H at 1.03 Å, 3 C at 1.50 Å
Volume 361.9 Å³ per formula unit, formation energy -530 kJ/mol

### AgH6B5N2Cl5
Space group Pbcn (No. 60), 152 atoms in the conventional cell
Cell: a = 14.436 Å, b = 11.741 Å, c = 13.173 Å
Ag ×8 at 0.7027 0.1022 0.9336; neighbours 2 N at 2.13 Å
B ×8 at 0.3815 0.2610 0.3010; neighbours 4 B at 1.68 Å, 1 Cl at 1.78 Å
B ×8 at 0.4814 0.3015 0.3562; neighbours 5 B at 1.68–1.84 Å, 1 Cl at 1.80 Å
B ×8 at 0.5800 0.2186 0.3135; neighbours 5 B at 1.68–1.84 Å, 1 Cl at 1.79 Å
B ×8 at 0.5617 0.3634 0.2634; neighbours 5 B at 1.68–1.84 Å, 1 Cl at 1.80 Å
B ×8 at 0.4630 0.1580 0.3058; neighbours 5 B at 1.69–1.84 Å, 1 Cl at 1.80 Å
H ×8 at 0.8096 0.9437 0.0251; neighbours 1 N at 1.01 Å
H ×8 at 0.8615 0.0661 0.0319; neighbours 1 N at 1.02 Å
H ×8 at 0.7772 0.0360 0.1103; neighbours 1 N at 1.01 Å
H ×8 at 0.5894 0.1215 0.7755; neighbours 1 N at 1.02 Å
H ×8 at 0.5493 0.2029 0.8674; neighbours 1 N at 1.01 Å
H ×8 at 0.6354 0.2472 0.7961; neighbours 1 N at 1.01 Å
N ×8 at 0.7986 0.0279 0.0373; neighbours 3 H at 1.01 Å, 1 Ag at 2.13 Å
N ×8 at 0.6074 0.1780 0.8304; neighbours 3 H at 1.01 Å, 1 Ag at 2.13 Å
Cl ×8 at 0.2668 0.2642 0.3506; neighbours 1 B at 1.78 Å
Cl ×8 at 0.4822 0.3515 0.4851; neighbours 1 B at 1.80 Å
Cl ×8 at 0.6590 0.1655 0.4072; neighbours 1 B at 1.79 Å
Cl ×8 at 0.6177 0.4964 0.2917; neighbours 1 B at 1.80 Å
Cl ×8 at 0.4391 0.0254 0.3691; neighbours 1 B at 1.80 Å
Volume 279.1 Å³ per formula unit, formation energy -1056 kJ/mol